# Crystal structures (computed, from a machine-learned potential, ±0.05 eV/atom)

### Ta3SiTe6
Space group Pnma (No. 62), 40 atoms in the conventional cell
Cell: a = 6.337 Å, b = 14.007 Å, c = 11.432 Å
Ta ×4 at 0.1647 0.7500 0.8352; neighbours 6 Te at 2.78–2.86 Å, 1 Si at 2.81 Å, 5 Ta at 3.34–3.72 Å
Ta ×4 at 0.4681 0.7500 0.1877; neighbours 2 Si at 2.79–2.81 Å, 6 Te at 2.81–2.92 Å, 3 Ta at 2.90–3.47 Å
Ta ×4 at 0.1935 0.7500 0.5330; neighbours 1 Si at 2.71 Å, 6 Te at 2.73–2.93 Å, 4 Ta at 2.90–3.67 Å
Si ×4 at 0.0734 0.7500 0.0753; neighbours 4 Te at 2.68–2.72 Å, 4 Ta at 2.71–2.81 Å
Te ×8 at 0.2960 0.8833 0.3442; neighbours 1 Si at 2.72 Å, 3 Ta at 2.81–2.93 Å
Te ×8 at 0.3517 0.8795 0.9981; neighbours 1 Si at 2.68 Å, 3 Ta at 2.85–2.92 Å
Te ×8 at 0.3464 0.8859 0.6819; neighbours 3 Ta at 2.73–2.83 Å
Volume 253.7 Å³ per formula unit, formation energy -0.484 eV/atom

### CaEuYNbO6
Space group F-43m (No. 216), 40 atoms in the conventional cell
Cell: a = 8.269 Å
Ca ×4 at 0.7500 0.7500 0.2500; neighbours 12 O at 2.93 Å
Eu ×4 at 0.7500 0.7500 0.7500; neighbours 12 O at 2.93 Å
Y ×4 at 0.0000 0.0000 0.0000; neighbours 6 O at 2.17 Å
Nb ×4 at 0.0000 0.5000 0.0000; neighbours 6 O at 1.96 Å
O ×24 at 0.7374 0.0000 0.0000; neighbours 1 Nb at 1.96 Å, 1 Y at 2.17 Å, 2 Eu at 2.93 Å, 2 Ca at 2.93 Å
Volume 141.4 Å³ per formula unit, formation energy -3.280 eV/atom
Same arrangement of atoms: NaCaCeBiO6, PbLaAlTiO6, KLaMnZrO6, BaSrPrZrO6

### Ag4N2SO2
Space group Pna2_1 (No. 33), 36 atoms in the conventional cell
Cell: a = 10.395 Å, b = 5.769 Å, c = 8.865 Å
Ag ×4 at 0.8600 0.9262 0.5403; neighbours 2 N at 2.12–2.15 Å
Ag ×4 at 0.5567 0.7022 0.7777; neighbours 2 N at 2.14–2.17 Å, 1 O at 2.72 Å
Ag ×4 at 0.3973 0.9033 0.0680; neighbours 2 N at 2.11–2.18 Å
Ag ×4 at 0.6934 0.0184 0.2162; neighbours 1 O at 2.13 Å, 1 N at 2.18 Å
S ×4 at 0.3599 0.4001 0.9361; neighbours 2 O at 1.46–1.50 Å, 2 N at 1.57–1.63 Å
N ×4 at 0.3177 0.2528 0.0850; neighbours 1 S at 1.63 Å, 4 Ag at 2.15–2.18 Å
N ×4 at 0.5360 0.4142 0.4798; neighbours 1 S at 1.57 Å, 3 Ag at 2.11–2.14 Å
O ×4 at 0.4218 0.2340 0.8275; neighbours 1 S at 1.50 Å, 1 Ag at 2.13 Å
O ×4 at 0.2559 0.0024 0.3705; neighbours 1 S at 1.46 Å, 1 Ag at 2.72 Å
Volume 132.9 Å³ per formula unit, formation energy 0.003 eV/atom

### LiErS2O8
Space group P-4n2 (No. 118), 24 atoms in the conventional cell
Cell: a = 7.417 Å, c = 5.832 Å
Li ×2 at 0.5000 0.0000 0.7500; neighbours 4 O at 1.85 Å
Er ×2 at 0.5000 0.0000 0.2500; neighbours 8 O at 2.34–2.39 Å
S ×4 at 0.2767 0.2233 0.7500; neighbours 4 O at 1.46–1.49 Å
O ×8 at 0.4115 0.1830 0.5671; neighbours 1 S at 1.49 Å, 1 Li at 1.85 Å, 1 Er at 2.39 Å
O ×8 at 0.0936 0.2075 0.6591; neighbours 1 S at 1.46 Å, 1 Er at 2.34 Å
Volume 160.4 Å³ per formula unit, formation energy -2.190 eV/atom
Same arrangement of atoms: LiTbS2O8, LiEuS2O8, LiHoS2O8, LiGdS2O8

### KNiAl2H4P3O14
Space group C2/c (No. 15), 100 atoms in the conventional cell
Cell: a = 13.008 Å, b = 10.023 Å, c = 8.677 Å, β = 107.87 °
K ×4 at 0.0000 0.1364 0.2500; neighbours 10 O at 2.79–3.44 Å
Al ×8 at 0.1714 0.4233 0.5723; neighbours 5 O at 1.76–1.92 Å
Ni ×4 at 0.0000 0.2228 0.7500; neighbours 6 O at 1.99–2.13 Å
P ×8 at 0.7086 0.6244 0.6753; neighbours 4 O at 1.51–1.55 Å
P ×4 at 0.0000 0.4975 0.7500; neighbours 4 O at 1.52–1.54 Å
H ×8 at 0.1452 0.2767 0.0480; neighbours 1 O at 0.98 Å
H ×8 at 0.6488 0.6263 0.9990; neighbours 1 O at 0.97 Å
O ×8 at 0.4036 0.5957 0.8169; neighbours 1 P at 1.51 Å, 1 Ni at 1.99 Å, 1 K at 2.79 Å
O ×8 at 0.1016 0.2034 0.9881; neighbours 2 H at 0.97 Å, 1 Ni at 2.09 Å, 1 K at 3.03 Å
O ×8 at 0.0726 0.3994 0.6945; neighbours 1 P at 1.54 Å, 1 Al at 1.92 Å, 1 Ni at 2.13 Å
O ×8 at 0.9378 0.5883 0.6126; neighbours 1 P at 1.52 Å, 1 Al at 1.79 Å, 1 K at 3.02 Å
O ×8 at 0.2050 0.5828 0.6656; neighbours 1 P at 1.55 Å, 1 Al at 1.78 Å
O ×8 at 0.2747 0.4543 0.4668; neighbours 1 P at 1.53 Å, 1 Al at 1.87 Å, 1 K at 3.32 Å
O ×8 at 0.2326 0.2722 0.6574; neighbours 1 P at 1.53 Å, 1 Al at 1.76 Å, 1 K at 3.44 Å
Volume 269.2 Å³ per formula unit, formation energy -2.374 eV/atom

### RbPdF3
Space group Pm-3m (No. 221), 5 atoms in the conventional cell
Cell: a = 4.281 Å
Rb ×1 at 0.0000 0.0000 0.0000; neighbours 12 F at 3.03 Å
Pd ×1 at 0.5000 0.5000 0.5000; neighbours 6 F at 2.14 Å
F ×3 at 0.5000 0.0000 0.5000; neighbours 2 Pd at 2.14 Å, 4 Rb at 3.03 Å
Volume 78.5 Å³ per formula unit, formation energy -2.021 eV/atom
Same arrangement of atoms: EuRuO3, AcAlO3, SrCuO3, RbPdBr3

### Zr2H16N3SO6F9
Space group C2/m (No. 12), 148 atoms in the conventional cell
Cell: a = 12.125 Å, b = 10.079 Å, c = 11.956 Å, β = 116.96 °
Zr ×8 at 0.4353 0.3207 0.6115; neighbours 7 F at 1.97–2.19 Å, 1 O at 2.23 Å
H ×8 at 0.8291 0.1933 0.1537; neighbours 1 O at 0.99 Å
H ×8 at 0.4014 0.8326 0.1794; neighbours 1 O at 0.98 Å
H ×8 at 0.9600 0.7593 0.9219; neighbours 1 N at 1.02 Å
H ×8 at 0.4320 0.3747 0.0042; neighbours 1 N at 1.03 Å
H ×8 at 0.7553 0.5817 0.6809; neighbours 1 N at 1.02 Å
H ×4 at 0.8740 0.5000 0.6786; neighbours 1 N at 1.02 Å
H ×4 at 0.8523 0.5000 0.8085; neighbours 1 N at 1.02 Å
H ×4 at 0.0998 0.5000 0.6736; neighbours 1 N at 1.02 Å
H ×8 at 0.2245 0.4177 0.6829; neighbours 1 N at 1.02 Å
H ×4 at 0.6317 0.0000 0.5532; neighbours 1 N at 1.02 Å
S ×4 at 0.2041 0.5000 0.9980; neighbours 4 O at 1.47–1.49 Å
N ×4 at 0.0000 0.1833 0.0000; neighbours 4 H at 1.02 Å
N ×4 at 0.8107 0.5000 0.7130; neighbours 4 H at 1.02 Å
N ×4 at 0.8302 0.5000 0.3511; neighbours 4 H at 1.02 Å
O ×8 at 0.6954 0.8804 0.0645; neighbours 1 S at 1.47 Å
O ×4 at 0.1787 0.0000 0.0109; neighbours 1 S at 1.47 Å
O ×4 at 0.4008 0.0000 0.1311; neighbours 1 S at 1.49 Å
O ×8 at 0.9068 0.2405 0.2071; neighbours 2 H at 0.98 Å, 1 Zr at 2.23 Å
F ×4 at 0.9689 0.0000 0.2999; neighbours 2 Zr at 2.15 Å
F ×4 at 0.6719 0.5000 0.4602; neighbours 2 Zr at 2.16 Å
F ×8 at 0.6378 0.6825 0.2693; neighbours 1 Zr at 1.99 Å
F ×8 at 0.0999 0.1686 0.5814; neighbours 2 Zr at 2.15–2.19 Å
F ×8 at 0.5481 0.8722 0.3997; neighbours 1 Zr at 1.97 Å
F ×4 at 0.7500 0.7500 0.5000; neighbours 2 Zr at 2.15 Å
Volume 325.6 Å³ per formula unit, formation energy -1.794 eV/atom

### LiH2N
Space group Fddd (No. 70), 64 atoms in the conventional cell, origin choice 2
Cell: a = 6.714 Å, b = 7.127 Å, c = 10.427 Å
Li ×16 at 0.3750 0.3750 0.4936; neighbours 4 N at 2.05–2.17 Å
H ×32 at 0.2787 0.0556 0.3309; neighbours 1 N at 1.02 Å
N ×16 at 0.3750 0.1452 0.3750; neighbours 2 H at 1.02 Å, 4 Li at 2.05–2.17 Å
Volume 31.2 Å³ per formula unit, formation energy -0.535 eV/atom